Mixtures of solids and their lowest-energy products at 0 K (computed)

3 PbBr2 + 2 Al = 3 Pb + 2 AlBr3
Formation energies (kJ/mol): PbBr2 -264.8; Al 0.0; Pb 0.0; AlBr3 -497.3.
ΔE = 3×(0.0) + 2×(-497.3) − 3×(-264.8) − 2×(0.0) ≈ -200 ± 20 kJ/mol

Be3N2 + Mn: no products of lower energy found

AgCl + KCl: no products of lower energy found

CdSe + Bi2Se3: no products of lower energy found